Crystal structures (computed, machine-learned potential, ±0.7 kcal/mol per atom)

### Li2CoP2O7
Space group P-1 (No. 2), 24 atoms in the conventional cell
Cell: a = 5.083 Å, b = 7.100 Å, c = 8.105 Å, α = 65.58 °, β = 85.74 °, γ = 81.76 °
Li ×2 at 0.7059 0.8233 0.5593; neighbours 4 O at 1.95–2.10 Å
Li ×2 at 0.2949 0.1333 0.0043; neighbours 4 O at 1.87–2.04 Å
Co ×2 at 0.1854 0.7310 0.2768; neighbours 5 O at 2.02–2.12 Å
P ×2 at 0.7321 0.4554 0.3043; neighbours 4 O at 1.52–1.61 Å
P ×2 at 0.7679 0.1415 0.1712; neighbours 4 O at 1.50–1.60 Å
O ×2 at 0.1723 0.3311 0.7775; neighbours 1 P at 1.52 Å, 1 Li at 1.88 Å, 1 Co at 2.05 Å
O ×2 at 0.9001 0.3016 0.4625; neighbours 1 P at 1.52 Å, 1 Co at 2.05 Å, 1 Li at 2.10 Å
O ×2 at 0.9454 0.9582 0.8009; neighbours 1 P at 1.52 Å, 1 Li at 1.87 Å, 1 Co at 2.05 Å
O ×2 at 0.4350 0.4624 0.3464; neighbours 1 P at 1.52 Å, 1 Co at 2.02 Å, 1 Li at 2.07 Å
O ×2 at 0.5848 0.0426 0.3276; neighbours 1 P at 1.50 Å, 2 Li at 1.95–2.01 Å
O ×2 at 0.2206 0.6226 0.8566; neighbours 2 P at 1.60 Å
O ×2 at 0.3371 0.8415 0.0073; neighbours 1 P at 1.53 Å, 2 Li at 1.90–2.04 Å, 1 Co at 2.12 Å
Volume 131.8 Å³ per formula unit, formation energy -671 kcal/mol

### LiCo2P2O9
Space group Pnma (No. 62), 56 atoms in the conventional cell
Cell: a = 13.412 Å, b = 6.002 Å, c = 7.190 Å
Li ×4 at 0.2835 0.2500 0.8219; neighbours 5 O at 2.02–2.28 Å
Co ×4 at 0.3767 0.2500 0.3445; neighbours 6 O at 1.79–1.94 Å
Co ×4 at 0.5000 0.0000 0.0000; neighbours 6 O at 1.88–1.92 Å
P ×4 at 0.4340 0.7500 0.3552; neighbours 4 O at 1.48–1.58 Å
P ×4 at 0.1923 0.2500 0.3962; neighbours 4 O at 1.53–1.55 Å
O ×8 at 0.8702 0.5368 0.5954; neighbours 1 P at 1.53 Å, 1 Co at 1.88 Å, 1 Li at 2.16 Å
O ×4 at 0.9891 0.7500 0.3394; neighbours 1 P at 1.58 Å, 2 Co at 1.90 Å
O ×4 at 0.4542 0.2500 0.1421; neighbours 3 Co at 1.79–1.92 Å
O ×4 at 0.2554 0.2500 0.2154; neighbours 1 P at 1.55 Å, 1 Co at 1.87 Å
O ×8 at 0.8620 0.9444 0.1490; neighbours 1 P at 1.51 Å, 1 Co at 1.85 Å, 1 Li at 2.28 Å
O ×4 at 0.4907 0.2500 0.4944; neighbours 1 P at 1.48 Å, 1 Co at 1.87 Å
O ×4 at 0.2223 0.7500 0.0409; neighbours 1 P at 1.55 Å, 1 Co at 1.94 Å, 1 Li at 2.02 Å
Volume 144.7 Å³ per formula unit, formation energy -620 kcal/mol

### LiCoPO4
Space group Pca2_1 (No. 29), 28 atoms in the conventional cell
Cell: a = 14.220 Å, b = 4.251 Å, c = 4.729 Å
Li ×4 at 0.5002 0.7547 0.2601; neighbours 4 O at 1.89–2.07 Å
Co ×4 at 0.1853 0.2178 0.7207; neighbours 5 O at 1.96–2.19 Å
P ×4 at 0.3626 0.7439 0.7521; neighbours 4 O at 1.53–1.56 Å
O ×4 at 0.4306 0.5693 0.5583; neighbours 1 P at 1.53 Å, 2 Li at 1.89–1.94 Å
O ×4 at 0.5854 0.0606 0.4827; neighbours 1 P at 1.56 Å, 2 Li at 1.95–2.07 Å, 1 Co at 2.16 Å
O ×4 at 0.7015 0.4956 0.3996; neighbours 1 P at 1.53 Å, 2 Co at 1.96–2.19 Å
O ×4 at 0.1948 0.9805 0.0762; neighbours 1 P at 1.54 Å, 2 Co at 1.97–2.10 Å
Volume 71.5 Å³ per formula unit, formation energy -364 kcal/mol

### LiCoP3O9
Space group P2_12_12_1 (No. 19), 56 atoms in the conventional cell
Cell: a = 8.320 Å, b = 8.501 Å, c = 8.591 Å
Li ×4 at 0.1514 0.6372 0.3829; neighbours 6 O at 2.02–2.34 Å
Co ×4 at 0.8705 0.8566 0.3423; neighbours 6 O at 2.06–2.10 Å
P ×4 at 0.6865 0.5207 0.8109; neighbours 4 O at 1.48–1.60 Å
P ×4 at 0.7027 0.1921 0.4419; neighbours 4 O at 1.48–1.60 Å
P ×4 at 0.0279 0.8199 0.6831; neighbours 4 O at 1.48–1.59 Å
O ×4 at 0.6065 0.1262 0.0827; neighbours 1 P at 1.48 Å, 1 Li at 2.04 Å, 1 Co at 2.08 Å
O ×4 at 0.9107 0.6146 0.3663; neighbours 1 P at 1.48 Å, 1 Li at 2.02 Å, 1 Co at 2.09 Å
O ×4 at 0.9594 0.7718 0.8483; neighbours 2 P at 1.58–1.60 Å
O ×4 at 0.1207 0.8833 0.3198; neighbours 1 P at 1.49 Å, 1 Co at 2.10 Å, 1 Li at 2.18 Å
O ×4 at 0.1307 0.6911 0.6211; neighbours 1 P at 1.49 Å, 1 Co at 2.06 Å, 1 Li at 2.10 Å
O ×4 at 0.1384 0.9638 0.7353; neighbours 2 P at 1.59 Å
O ×4 at 0.1590 0.3621 0.4002; neighbours 1 P at 1.48 Å, 1 Co at 2.10 Å, 1 Li at 2.34 Å
O ×4 at 0.1886 0.5935 0.1549; neighbours 1 P at 1.49 Å, 1 Li at 2.02 Å, 1 Co at 2.07 Å
O ×4 at 0.2247 0.8655 0.0459; neighbours 2 P at 1.60 Å
Volume 151.9 Å³ per formula unit, formation energy -772 kcal/mol

---

Crystal structures (±0.03 eV per atom)

Li3Co2P3O12
Space group P2_1/c (No. 14), 80 atoms in the conventional cell
Cell: a = 8.304 Å, b = 8.606 Å, c = 14.250 Å, β = 124.35 °
Li ×4 at 0.7802 0.9912 0.8443; neighbours 4 O at 1.93–1.99 Å
Li ×4 at 0.1102 0.4106 0.1900; neighbours 4 O at 1.89–1.99 Å
Li ×4 at 0.4964 0.7178 0.6774; neighbours 4 O at 1.94–2.06 Å
Co ×4 at 0.1548 0.4765 0.3971; neighbours 6 O at 1.92–2.14 Å
Co ×4 at 0.3618 0.0343 0.6055; neighbours 6 O at 1.81–2.06 Å
P ×4 at 0.9510 0.2504 0.9907; neighbours 4 O at 1.52–1.55 Å
P ×4 at 0.2353 0.1194 0.3486; neighbours 4 O at 1.52–1.55 Å
P ×4 at 0.5361 0.3887 0.6495; neighbours 4 O at 1.52–1.55 Å
O ×4 at 0.3430 0.6108 0.4002; neighbours 1 P at 1.52 Å, 1 Co at 1.92 Å
O ×4 at 0.8934 0.6257 0.9457; neighbours 1 P at 1.52 Å, 1 Li at 1.94 Å, 1 Co at 1.97 Å
O ×4 at 0.0413 0.8344 0.1010; neighbours 1 P at 1.53 Å, 1 Li at 1.94 Å, 1 Co at 2.05 Å
O ×4 at 0.6267 0.9211 0.6883; neighbours 1 P at 1.55 Å, 2 Li at 1.93–2.02 Å, 1 Co at 2.06 Å
O ×4 at 0.9892 0.1384 0.0860; neighbours 1 P at 1.55 Å, 1 Li at 1.94 Å, 1 Co at 1.94 Å
O ×4 at 0.2097 0.2967 0.3332; neighbours 1 P at 1.54 Å, 1 Li at 1.98 Å, 1 Co at 1.98 Å
O ×4 at 0.3395 0.0828 0.4754; neighbours 1 P at 1.53 Å, 1 Co at 1.81 Å
O ×4 at 0.6248 0.5071 0.7489; neighbours 1 P at 1.55 Å, 2 Li at 1.99–2.06 Å, 1 Co at 2.03 Å
O ×4 at 0.5207 0.2293 0.6906; neighbours 1 P at 1.52 Å, 1 Li at 1.97 Å, 1 Co at 2.05 Å
O ×4 at 0.7462 0.3194 0.9356; neighbours 1 P at 1.53 Å, 1 Li at 1.94 Å, 1 Co at 1.99 Å
O ×4 at 0.0468 0.0277 0.2791; neighbours 1 P at 1.52 Å, 1 Li at 1.89 Å, 1 Co at 2.14 Å
O ×4 at 0.3273 0.4516 0.5637; neighbours 1 P at 1.55 Å, 1 Co at 1.97 Å, 1 Li at 1.99 Å
Volume 210.2 Å³ per formula unit, formation energy -44.49 eV per formula unit

LiCoPO4
Space group Cc (No. 9), 28 atoms in the conventional cell
Cell: a = 5.061 Å, b = 9.196 Å, c = 8.221 Å, β = 90.24 °
Li ×4 at 0.4579 0.3561 0.9938; neighbours 3 O at 1.86–1.90 Å
Co ×4 at 0.4645 0.1436 0.6921; neighbours 4 O at 1.90–1.98 Å
P ×4 at 0.4661 0.1960 0.3045; neighbours 4 O at 1.52–1.54 Å
O ×4 at 0.1667 0.2187 0.3283; neighbours 1 P at 1.54 Å, 1 Li at 1.86 Å, 1 Co at 1.97 Å
O ×4 at 0.6000 0.1879 0.4725; neighbours 1 P at 1.54 Å, 1 Li at 1.86 Å, 1 Co at 1.98 Å
O ×4 at 0.5775 0.3280 0.2109; neighbours 1 P at 1.54 Å, 1 Li at 1.90 Å, 1 Co at 1.98 Å
O ×4 at 0.5251 0.0603 0.2065; neighbours 1 P at 1.52 Å, 1 Co at 1.90 Å
Volume 95.6 Å³ per formula unit, formation energy -15.65 eV per formula unit